Crystal structures of LiFeSiO4 (computed, ±7 meV/atom)

1) P6_422, 96.9 Å³ per formula unit, energy above the lowest 97 meV/atom
   Li: 4 O at 2.10 Å
   Fe: 4 O at 1.84 Å
   Si: 4 O at 1.62 Å
   O: 1 Si at 1.62 Å, 1 Fe at 1.84 Å, 1 Li at 2.10 Å

2) Pc, 84.5 Å³ per formula unit, energy above the lowest 46 meV/atom
   Li: 4 O at 1.97–2.02 Å
   Fe: 4 O at 1.87–1.88 Å
   Si: 4 O at 1.62 Å
   O: 1 Si at 1.62 Å, 1 Fe at 1.87–1.88 Å, 1 Li at 1.97–2.02 Å

3) Pna2_1, 84.5 Å³ per formula unit, energy above the lowest 48 meV/atom
   Li: 4 O at 1.97–2.02 Å
   Fe: 4 O at 1.87–1.88 Å
   Si: 4 O at 1.62 Å
   O: 1 Si at 1.62 Å, 1 Fe at 1.87–1.88 Å, 1 Li at 1.97–2.02 Å

4) Cc, 83.8 Å³ per formula unit, energy above the lowest 62 meV/atom
   Li: 4 O at 1.89–2.34 Å
   Fe: 4 O at 1.82–1.91 Å
   Si: 4 O at 1.61–1.64 Å
   O: 1 Si at 1.61–1.64 Å, 1 Fe at 1.82–1.91 Å, 0 to 2 Li at 1.89–2.34 Å

5) Pnma, 68.2 Å³ per formula unit, energy above the lowest 0 meV/atom
   Li: 6 O at 2.05–2.19 Å
   Fe: 6 O at 1.95–2.11 Å
   Si: 4 O at 1.60–1.65 Å
   O: 1 Si at 1.60–1.65 Å, 1 to 2 Fe at 1.95–2.11 Å, 1 to 2 Li at 2.05–2.19 Å

6) R-3, 82.9 Å³ per formula unit, energy above the lowest 40 meV/atom
   Li: 4 O at 1.88–2.06 Å
   Fe: 4 O at 1.81–1.92 Å
   Si: 4 O at 1.61–1.66 Å
   O: 0 to 2 Si at 1.61–1.66 Å, 1 Li at 1.88–2.06 Å, 0 to 2 Fe at 1.81–1.92 Å

---

Crystal structures of LiFeTiO4 (±1.1 kcal/mol)

A) Pnma, 69.3 Å³ per formula unit, energy above the lowest 5.4 kcal/mol; a = 8.899 Å, b = 2.913 Å, c = 10.686 Å
   Li: 4 O at 2.09–2.17 Å
   Ti: 6 O at 1.86–2.04 Å
   Fe: 6 O at 2.00–2.04 Å
   O: 0 to 3 Ti at 1.86–2.04 Å, 0 to 3 Fe at 2.00–2.04 Å, 0 to 2 Li at 2.09–2.17 Å

B) P4_322, 71.0 Å³ per formula unit, energy above the lowest 0.0 kcal/mol; a = 5.878 Å, c = 8.222 Å
   Li: 6 O at 2.01–2.17 Å
   Ti: 6 O at 1.85–2.08 Å
   Fe: 4 O at 1.87–1.90 Å
   O: 1 to 2 Ti at 1.85–2.08 Å, 1 Fe at 1.87–1.90 Å, 1 to 2 Li at 2.01–2.17 Å

C) Imm2, 69.9 Å³ per formula unit, energy above the lowest 10.3 kcal/mol; a = 3.859 Å, b = 3.980 Å, c = 9.098 Å
   Li: 5 O at 2.00–2.13 Å
   Ti: 6 O at 1.92–2.00 Å
   Fe: 6 O at 1.98–2.08 Å
   O: 1 to 2 Ti at 1.92–2.00 Å, 1 to 2 Fe at 1.98–2.08 Å, 0 to 2 Li at 2.00–2.13 Å

D) Cm, 71.6 Å³ per formula unit, energy above the lowest 3.3 kcal/mol; a = 10.102 Å, b = 5.904 Å, c = 5.831 Å, β = 124.6 °
   Li: 4 to 6 O at 1.95–2.11 Å
   Ti: 6 O at 1.80–2.11 Å, 1 Ti at 2.84 Å
   Fe: 4 to 6 O at 1.86–2.06 Å
   O: 0 to 2 Fe at 1.86–2.06 Å, 1 to 2 Ti at 1.80–2.11 Å, 0 to 2 Li at 1.95–2.11 Å

E) P2_1/c, 72.3 Å³ per formula unit, energy above the lowest 2.6 kcal/mol; a = 2.956 Å, b = 10.057 Å, c = 9.724 Å, β = 90.3 °
   Li: 4 O at 1.87–2.09 Å
   Ti: 6 O at 1.82–2.18 Å
   Fe: 6 O at 1.96–2.06 Å
   O: 0 to 3 Fe at 1.96–2.06 Å, 1 to 2 Ti at 1.82–2.18 Å, 0 to 2 Li at 1.87–2.09 Å

F) P1, 69.9 Å³ per formula unit, energy above the lowest 6.0 kcal/mol; a = 3.885 Å, b = 3.933 Å, c = 5.343 Å, α = 111.5 °, β = 111.3 °, γ = 90.0 °
   Li: 5 O at 1.97–2.28 Å
   Ti: 6 O at 1.82–2.11 Å
   Fe: 6 O at 1.98–2.08 Å
   O: 1 to 2 Ti at 1.82–2.11 Å, 1 to 2 Fe at 1.98–2.08 Å, 0 to 2 Li at 1.97–2.28 Å

G) Imma, 72.7 Å³ per formula unit, energy above the lowest 1.5 kcal/mol; a = 5.894 Å, b = 5.900 Å, c = 8.359 Å
   Li: 4 O at 1.96–2.00 Å
   Ti: 6 O at 1.95–1.97 Å
   Fe: 6 O at 2.01–2.04 Å
   O: 1 to 2 Ti at 1.95–1.97 Å, 1 Li at 1.96–2.00 Å, 1 to 2 Fe at 2.01–2.04 Å

H) Imma, 72.4 Å³ per formula unit, energy above the lowest 14.7 kcal/mol; a = 5.866 Å, b = 5.888 Å, c = 8.390 Å
   Li: 6 O at 2.14 Å
   Ti: 6 O at 1.95 Å
   Fe: 6 O at 2.02–2.06 Å
   O: 1 to 2 Ti at 1.95 Å, 1 to 2 Fe at 2.02–2.06 Å, 1 to 2 Li at 2.14 Å

---

Crystal structures of LiFeVH2P2O10 (±7 meV/atom)

a) P1, 169.9 Å³ per formula unit, energy above the lowest 1 meV/atom; a = 5.156 Å, b = 7.264 Å, c = 14.264 Å, α = 92.0 °, β = 95.2 °, γ = 106.2 °
   Li: 5 O at 1.93–2.41 Å
   V: 6 O at 1.85–2.02 Å
   Fe: 6 O at 1.91–2.04 Å
   P: 4 O at 1.51–1.56 Å
   H: 1 O at 0.97 Å
   O: 0 to 1 P at 1.51–1.56 Å, 0 to 1 Fe at 1.91–2.04 Å, 0 to 1 Li at 1.93–2.41 Å, 0 to 1 V at 1.85–2.02 Å, 0 to 1 H at 0.97 Å
b) P1, 169.4 Å³ per formula unit, energy above the lowest 0 meV/atom; a = 6.859 Å, b = 7.311 Å, c = 10.826 Å, α = 80.7 °, β = 71.8 °, γ = 89.6 °
   Li: 5 O at 1.93–2.28 Å
   V: 6 O at 1.83–2.02 Å
   Fe: 6 O at 1.92–2.10 Å
   P: 4 O at 1.50–1.56 Å
   H: 1 O at 0.97 Å
   O: 0 to 1 P at 1.50–1.56 Å, 0 to 1 Fe at 1.92–2.10 Å, 0 to 1 Li at 1.93–2.28 Å, 0 to 1 V at 1.83–2.02 Å, 0 to 1 H at 0.97 Å
c) P-1, 173.2 Å³ per formula unit, energy above the lowest 1 meV/atom; a = 5.203 Å, b = 7.296 Å, c = 10.273 Å, α = 105.0 °, β = 96.6 °, γ = 109.5 °
   Li: 4 O at 1.88–1.97 Å
   V: 6 O at 1.85–1.97 Å
   Fe: 6 O at 1.92–2.06 Å
   P: 4 O at 1.51–1.55 Å
   H: 1 O at 0.97 Å
   O: 0 to 1 P at 1.51–1.55 Å, 0 to 1 Fe at 1.92–2.06 Å, 0 to 1 V at 1.85–1.97 Å, 0 to 1 Li at 1.88–1.97 Å, 0 to 1 H at 0.97 Å
d) P1, 170.2 Å³ per formula unit, energy above the lowest 0 meV/atom; a = 5.160 Å, b = 5.183 Å, c = 7.267 Å, α = 109.9 °, β = 106.3 °, γ = 97.0 °
   Li: 5 O at 1.93–2.39 Å
   V: 6 O at 1.87–2.03 Å
   Fe: 6 O at 1.91–2.03 Å
   P: 4 O at 1.51–1.55 Å
   H: 1 O at 0.97 Å
   O: 0 to 1 H at 0.97 Å, 0 to 1 V at 1.87–2.03 Å, 0 to 1 Fe at 1.91–2.03 Å, 0 to 1 P at 1.51–1.55 Å, 0 to 1 Li at 1.93–2.39 Å
e) P-1, 169.6 Å³ per formula unit, energy above the lowest 3 meV/atom; a = 5.138 Å, b = 7.290 Å, c = 10.307 Å, α = 104.3 °, β = 98.2 °, γ = 110.4 °
   Li: 5 O at 1.93–2.30 Å
   V: 6 O at 1.88–1.96 Å
   Fe: 6 O at 1.93–2.05 Å
   P: 4 O at 1.51–1.57 Å
   H: 1 O at 0.97 Å
   O: 0 to 1 H at 0.97 Å, 0 to 1 V at 1.88–1.96 Å, 0 to 1 Li at 1.93–2.30 Å, 0 to 1 Fe at 1.93–2.05 Å, 0 to 1 P at 1.51–1.57 Å
f) P-1, 171.6 Å³ per formula unit, energy above the lowest 2 meV/atom; a = 5.180 Å, b = 7.287 Å, c = 10.032 Å, α = 103.5 °, β = 99.7 °, γ = 105.8 °
   Li: 4 O at 1.91–2.01 Å
   V: 6 O at 1.83–2.00 Å
   Fe: 6 O at 1.94–2.03 Å
   P: 4 O at 1.51–1.56 Å
   H: 1 O at 0.97 Å
   O: 0 to 1 P at 1.51–1.56 Å, 0 to 1 Fe at 1.94–2.03 Å, 0 to 1 Li at 1.91–2.01 Å, 0 to 1 V at 1.83–2.00 Å, 0 to 1 H at 0.97 Å
g) P1, 172.7 Å³ per formula unit, energy above the lowest 1 meV/atom; a = 5.202 Å, b = 5.215 Å, c = 7.267 Å, α = 109.1 °, β = 106.0 °, γ = 98.7 °
   Li: 4 O at 1.90–1.98 Å
   V: 6 O at 1.85–2.00 Å
   Fe: 6 O at 1.92–2.04 Å
   P: 4 O at 1.51–1.55 Å
   H: 1 O at 0.97 Å
   O: 0 to 1 H at 0.97 Å, 0 to 1 V at 1.85–2.00 Å, 0 to 1 Fe at 1.92–2.04 Å, 0 to 1 P at 1.51–1.55 Å, 0 to 1 Li at 1.90–1.98 Å
h) P1, 228.7 Å³ per formula unit, energy above the lowest 821 meV/atom; a = 5.611 Å, b = 5.839 Å, c = 7.960 Å, α = 96.0 °, β = 97.4 °, γ = 116.0 °
   Li: 3 O at 1.84–1.98 Å
   V: 6 O at 1.63–2.03 Å
   Fe: 5 O at 1.94–2.25 Å
   P: 1 H at 1.39–1.43 Å, 2 to 3 O at 1.47–1.66 Å
   H: 1 P at 1.39–1.43 Å
   O: 0 to 1 O at 1.21–1.47 Å, 0 to 1 V at 1.63–2.03 Å, 0 to 1 P at 1.47–1.66 Å, 0 to 1 Li at 1.84–1.98 Å, 0 to 1 Fe at 1.94–2.25 Å

---

Crystal structures of LiGa3 (±3 kJ/mol)

a) I4/mmm, 65.0 Å³ per formula unit, relative energy 3.9 kJ/mol; a = 3.980 Å, c = 8.205 Å
   Li (0.500, 0.500, 0.500): 12 Ga at 2.81–2.86 Å
   Ga (0.500, 0.000, 0.750): 8 Ga at 2.81–2.86 Å, 4 Li at 2.86 Å
   Ga (0.000, 0.000, 0.500): 4 Li at 2.81 Å, 8 Ga at 2.86 Å
b) P6_3/mmc, 65.5 Å³ per formula unit, relative energy 7.2 kJ/mol; a = 5.718 Å, c = 4.628 Å
   Li (0.333, 0.667, 0.750): 12 Ga at 2.84–2.86 Å
   Ga (0.167, 0.335, 0.250): 4 Li at 2.84–2.86 Å, 8 Ga at 2.85–2.87 Å
c) Pm-3m, 64.4 Å³ per formula unit, relative energy 0.0 kJ/mol; a = 4.009 Å
   Li (0.000, 0.000, 0.000): 12 Ga at 2.84 Å
   Ga (0.500, 0.000, 0.500): 8 Ga at 2.84 Å, 4 Li at 2.84 Å

---

Crystal structures of LiGaH4 (±0.9 kcal/mol)

A) P2_1/c, 67.0 Å³ per formula unit, energy above the lowest 0.0 kcal/mol; a = 4.792 Å, b = 7.771 Å, c = 7.837 Å, β = 113.2 °
   Li (0.419, 0.461, 0.175): 5 H at 1.83–1.98 Å
   Ga (0.152, 0.798, 0.929): 4 H at 1.58–1.61 Å
   H (0.820, 0.101, 0.238): 1 Ga at 1.58 Å, 1 Li at 1.89 Å
   H (0.639, 0.372, 0.026): 1 Ga at 1.61 Å, 2 Li at 1.97 Å
   H (0.256, 0.913, 0.109): 1 Ga at 1.58 Å, 1 Li at 1.83 Å
   H (0.809, 0.741, 0.873): 1 Ga at 1.58 Å, 1 Li at 1.87 Å

B) Cmcm, 65.7 Å³ per formula unit, energy above the lowest 0.1 kcal/mol; a = 6.385 Å, b = 6.823 Å, c = 6.031 Å
   Li (0.500, 0.922, 0.750): 6 H at 1.91–2.15 Å
   Ga (0.500, 0.328, 0.750): 4 H at 1.57–1.60 Å
   H (0.500, 0.179, 0.545): 1 Ga at 1.60 Å, 2 Li at 1.91–2.15 Å
   H (0.798, 0.960, 0.750): 1 Ga at 1.57 Å, 1 Li at 1.92 Å

---

Crystal structures of LiGaH8N4 (±7 meV/atom)

1) P2_1, 122.7 Å³ per formula unit, relative energy 6 meV/atom; a = 5.839 Å, b = 7.355 Å, c = 5.897 Å, β = 104.2 °
   Li: 4 N at 2.06–2.13 Å
   Ga: 4 N at 1.91–1.94 Å
   H: 1 N at 1.01 Å
   N: 2 H at 1.01 Å, 1 Ga at 1.91–1.94 Å, 1 Li at 2.06–2.13 Å

2) P2_1/c, 119.3 Å³ per formula unit, relative energy 0 meV/atom; a = 5.774 Å, b = 12.205 Å, c = 8.630 Å, β = 128.3 °
   Li: 4 N at 2.08–2.11 Å
   Ga: 4 N at 1.92 Å
   H: 1 N at 1.02 Å
   N: 2 H at 1.02 Å, 1 Ga at 1.92 Å, 1 Li at 2.08–2.11 Å